## Crystal structure (computed, ±0.03 eV per atom)

KPrV4O12
Space group C2 (No. 5), 36 atoms in the conventional cell
Cell: a = 6.387 Å, b = 10.445 Å, c = 7.816 Å, β = 90.44 °
K ×2; neighbours 10 O at 2.57–3.51 Å
Pr ×2; neighbours 8 O at 2.43–2.50 Å
V ×4; neighbours 5 O at 1.65–2.31 Å
V ×4; neighbours 5 O at 1.64–2.56 Å
O ×4; neighbours 1 V at 1.65 Å, 1 Pr at 2.44 Å, 1 K at 3.14 Å
O ×4; neighbours 1 V at 1.67 Å, 1 Pr at 2.50 Å, 1 K at 3.01 Å
O ×4; neighbours 2 V at 1.84–1.87 Å, 1 Pr at 2.50 Å
O ×4; neighbours 2 V at 1.77–1.82 Å, 1 K at 2.57 Å
O ×4; neighbours 2 V at 1.67–2.56 Å, 1 Pr at 2.43 Å
O ×4; neighbours 2 V at 1.64–2.31 Å, 2 K at 2.62–3.51 Å
Volume 260.7 Å³ per formula unit, formation energy −46.18 eV per formula unit